# Lowest-energy products of mixtures of solids, 0 K (computed)

3 ZrI4 + 4 Ac -> 3 Zr + 4 AcI3
Formation energies (kJ/mol): ZrI4 -498.3; Ac 0.0; Zr 0.0; AcI3 -640.8.
ΔE = 3×(0.0) + 4×(-640.8) − 3×(-498.3) − 4×(0.0) ≈ -1068 ± 40 kJ/mol

La2O3 + 2 SnO2 -> La2Sn2O7
Formation energies (kJ/mol): La2O3 -1791.9; SnO2 -578.4; La2Sn2O7 -3087.6.
ΔE = 1×(-3087.6) − 1×(-1791.9) − 2×(-578.4) ≈ -139 ± 18 kJ/mol

LuN + NH3: no products of lower energy found

TlF + CdF2 -> TlCdF3
Formation energies (kJ/mol): TlF -325.9; CdF2 -705.4; TlCdF3 -1040.6.
ΔE = 1×(-1040.6) − 1×(-325.9) − 1×(-705.4) ≈ -9 ± 4 kJ/mol

* * *

# Crystal structures (±0.7 kcal/mol per atom)

ZrI4
Space group P-1 (No. 2), 20 atoms in the conventional cell
Cell: a = 7.651 Å, b = 7.754 Å, c = 25.338 Å, α = 85.39 °, β = 86.36 °, γ = 61.74 °
Zr ×2 at 0.1094 0.9051 0.9226; neighbours 6 I at 2.69–2.94 Å
Zr ×2 at 0.8649 0.9233 0.7939; neighbours 6 I at 2.69–3.15 Å
I ×2 at 0.0150 0.2498 0.9807; neighbours 2 Zr at 2.92–2.94 Å
I ×2 at 0.6862 0.0877 0.8980; neighbours 2 Zr at 2.94–2.98 Å
I ×2 at 0.1307 0.1040 0.8273; neighbours 2 Zr at 2.80–3.15 Å
I ×2 at 0.5890 0.2584 0.7471; neighbours 1 Zr at 2.69 Å
I ×2 at 0.4900 0.7269 0.9516; neighbours 1 Zr at 2.69 Å
I ×2 at 0.1576 0.5844 0.8679; neighbours 2 Zr at 2.80–3.10 Å
I ×2 at 0.1382 0.7886 0.7140; neighbours 1 Zr at 2.70 Å
I ×2 at 0.6868 0.6955 0.7916; neighbours 1 Zr at 2.70 Å
Volume 329.8 Å³ per formula unit, formation energy -111 kcal/mol

ZrI2
Space group P-1 (No. 2), 18 atoms in the conventional cell
Cell: a = 8.942 Å, b = 8.991 Å, c = 9.015 Å, α = 107.28 °, β = 107.34 °, γ = 107.23 °
Zr ×2 at 0.9009 0.7060 0.9676; neighbours 5 I at 2.84–3.21 Å
Zr ×2 at 0.9733 0.9198 0.7578; neighbours 5 I at 2.89–3.72 Å
Zr ×2 at 0.7046 0.9674 0.9039; neighbours 5 I at 2.83–3.24 Å
I ×2 at 0.3761 0.1479 0.4501; neighbours 2 Zr at 2.83–2.89 Å
I ×2 at 0.1462 0.4487 0.3766; neighbours 2 Zr at 2.84–2.89 Å
I ×2 at 0.4634 0.3831 0.1522; neighbours 2 Zr at 2.87 Å
I ×2 at 0.2339 0.6849 0.0798; neighbours 3 Zr at 2.93–3.21 Å
I ×2 at 0.0764 0.2244 0.6925; neighbours 3 Zr at 2.87–3.72 Å
I ×2 at 0.6923 0.0798 0.2337; neighbours 3 Zr at 2.89–3.24 Å
Volume 99.8 Å³ per formula unit, formation energy -66 kcal/mol

In
Space group I4/mmm (No. 139), 2 atoms in the conventional cell
Cell: a = 3.347 Å, c = 4.550 Å
In ×2 at 0.0000 0.0000 0.0000; neighbours 12 In at 3.28–3.35 Å
Volume 25.5 Å³ per formula unit, formation energy 0 kcal/mol
Same arrangement of atoms: Sr, Na, Sc, Ga

* * *

# Lowest-energy products of mixtures of solids, 0 K

3 ZrI4 + 4 La → 3 Zr + 4 LaI3   -12.42 ± 0.4 eV
AsBr3 + Lu → As + LuBr3   -6.03 ± 0.1 eV

* * *

# Reaction energies between solids at 0 K

ZrI4 + HfBr4 ⟶ ZrBr4 + HfI4   3 ± 1.7 kcal/mol
Cs2Se + CdF2 ⟶ 2 CsF + CdSe   -42 ± 4 kcal/mol
2 BaF2 + HfBr4 ⟶ 2 BaBr2 + HfF4   -72 ± 1.8 kcal/mol
2 AgBr + CaI2 ⟶ 2 AgI + CaBr2   -17 ± 1.2 kcal/mol
2 BaO + ZrI4 ⟶ 2 BaI2 + ZrO2   -171 ± 3 kcal/mol
Cs2Se + CaBr2 ⟶ 2 CsBr + CaSe   -48 ± 4 kcal/mol
2 AlCl3 + Gd2S3 ⟶ Al2S3 + 2 GdCl3   -22 ± 7 kcal/mol
3 ZnF2 + 2 LaCl3 ⟶ 3 ZnCl2 + 2 LaF3   -57 ± 3 kcal/mol

* * *

# Lowest-energy products of mixtures of solids, 0 K

ZrI4 + TcI4: no products of lower energy found
NdF3 + UF6: no products of lower energy found
SrI2 + Ce: no products of lower energy found
FeCl2 + KCl ⟶ KFeCl3   -0.20 ± 0.04 eV
Sm2S3 + Pu ⟶ PuS + 2 SmS   -1.97 ± 0.5 eV
Ag2O + Ce2O3 ⟶ 2 Ag + 2 CeO2   -3.75 ± 0.16 eV
15 Pr2Se3 + 4 Sb2Se3 ⟶ 8 Sb + 3 Pr10Se19   -1.13 ± 1.5 eV
TcCl4 + UCl6: no products of lower energy found

* * *

ZrI4 + Hg: no products of lower energy found
TaI5 + NaI: no products of lower energy found

* * *

# Crystal structure (±3 kJ/mol per atom)

### SrZr12B2I5Cl23
Space group Pc (No. 7), 86 atoms in the conventional cell
Cell: a = 13.101 Å, b = 13.294 Å, c = 13.106 Å, β = 90.43 °
Sr ×2 at 0.2237 0.0263 0.7180; neighbours 5 Cl at 2.81–2.97 Å, 2 I at 3.24–3.34 Å
Zr ×2 at 0.9428 0.1028 0.5613; neighbours 1 B at 2.31 Å, 3 Cl at 2.49–2.61 Å, 2 I at 2.92–3.18 Å
Zr ×2 at 0.9277 0.2147 0.3438; neighbours 1 B at 2.30 Å, 4 Cl at 2.51–2.58 Å, 1 I at 3.25 Å
Zr ×2 at 0.8389 0.3230 0.5460; neighbours 1 B at 2.28 Å, 4 Cl at 2.51–2.55 Å, 1 I at 3.10 Å
Zr ×2 at 0.6620 0.8100 0.5443; neighbours 1 B at 2.29 Å, 4 Cl at 2.52–2.55 Å, 1 I at 3.10 Å
Zr ×2 at 0.5659 0.6988 0.3429; neighbours 1 B at 2.28 Å, 4 Cl at 2.50–2.56 Å, 1 I at 3.12 Å
Zr ×2 at 0.5518 0.5925 0.5648; neighbours 1 B at 2.28 Å, 4 Cl at 2.52–2.55 Å, 1 I at 3.08 Å
Zr ×2 at 0.4628 0.1012 0.9335; neighbours 1 B at 2.29 Å, 4 Cl at 2.49–2.57 Å, 1 I at 3.28 Å
Zr ×2 at 0.4451 0.2088 0.1555; neighbours 1 B at 2.29 Å, 4 Cl at 2.50–2.59 Å, 1 I at 3.22 Å
Zr ×2 at 0.3485 0.3187 0.9567; neighbours 1 B at 2.30 Å, 4 Cl at 2.50–2.58 Å, 1 I at 3.17 Å
Zr ×2 at 0.1495 0.1952 0.4559; neighbours 1 B at 2.29 Å, 4 Cl at 2.49–2.60 Å, 1 I at 3.26 Å
Zr ×2 at 0.0592 0.6929 0.1568; neighbours 1 B at 2.31 Å, 3 Cl at 2.49–2.62 Å, 2 I at 2.89–3.12 Å
Zr ×2 at 0.0442 0.5897 0.9356; neighbours 1 B at 2.30 Å, 4 Cl at 2.52–2.54 Å, 1 I at 3.11 Å
B ×2 at 0.9931 0.7419 0.0010; neighbours 6 Zr at 2.28–2.31 Å
B ×2 at 0.5060 0.7450 0.4993; neighbours 6 Zr at 2.28–2.30 Å
I ×2 at 0.8738 0.8819 0.6224; neighbours 3 Zr at 3.10–3.25 Å
I ×2 at 0.6250 0.3808 0.6275; neighbours 3 Zr at 3.08–3.12 Å
I ×2 at 0.3682 0.1180 0.3691; neighbours 3 Zr at 3.22–3.28 Å, 1 Sr at 3.34 Å
I ×2 at 0.1306 0.3816 0.8716; neighbours 3 Zr at 3.11–3.17 Å
I ×2 at 0.0072 0.1298 0.7734; neighbours 2 Zr at 2.89–2.92 Å, 1 Sr at 3.24 Å
Cl ×2 at 0.9789 0.6255 0.7560; neighbours 2 Zr at 2.51–2.54 Å
Cl ×2 at 0.8957 0.3815 0.7197; neighbours 2 Zr at 2.51 Å
Cl ×2 at 0.8655 0.0444 0.3970; neighbours 2 Zr at 2.50 Å
Cl ×2 at 0.8790 0.5026 0.9777; neighbours 2 Zr at 2.52–2.54 Å
Cl ×2 at 0.7714 0.8413 0.1187; neighbours 2 Zr at 2.49–2.55 Å
Cl ×2 at 0.7526 0.7171 0.8778; neighbours 2 Zr at 2.51–2.53 Å
Cl ×2 at 0.7441 0.2329 0.8757; neighbours 2 Zr at 2.53 Å
Cl ×2 at 0.7267 0.6483 0.6221; neighbours 2 Zr at 2.52 Å
Cl ×2 at 0.6259 0.9859 0.4760; neighbours 2 Zr at 2.49–2.55 Å
Cl ×2 at 0.6241 0.4719 0.8991; neighbours 2 Zr at 2.50–2.53 Å
Cl ×2 at 0.6073 0.1282 0.2188; neighbours 2 Zr at 2.51–2.54 Å
Cl ×2 at 0.5176 0.1365 0.7541; neighbours 2 Zr at 2.51–2.56 Å
Cl ×2 at 0.4856 0.6293 0.7433; neighbours 2 Zr at 2.50–2.55 Å
Cl ×2 at 0.3976 0.6265 0.2806; neighbours 2 Zr at 2.51–2.53 Å
Cl ×2 at 0.3922 0.0293 0.0989; neighbours 2 Zr at 2.55–2.59 Å, 1 Sr at 2.81 Å
Cl ×2 at 0.3820 0.4914 0.0253; neighbours 2 Zr at 2.50–2.54 Å
Cl ×2 at 0.2783 0.1501 0.8877; neighbours 2 Zr at 2.57 Å, 1 Sr at 2.85 Å
Cl ×2 at 0.2626 0.7346 0.6218; neighbours 2 Zr at 2.54 Å
Cl ×2 at 0.2400 0.2294 0.6260; neighbours 2 Zr at 2.56–2.62 Å, 1 Sr at 2.97 Å
Cl ×2 at 0.2198 0.3523 0.3806; neighbours 2 Zr at 2.49–2.54 Å
Cl ×2 at 0.1152 0.9866 0.0201; neighbours 2 Zr at 2.60 Å, 1 Sr at 2.95 Å
Cl ×2 at 0.1248 0.5268 0.1000; neighbours 2 Zr at 2.49–2.53 Å
Cl ×2 at 0.0959 0.8612 0.7781; neighbours 2 Zr at 2.54–2.58 Å, 1 Sr at 2.87 Å
Volume 1141.3 Å³ per formula unit, formation energy -7924 kJ/mol

* * *

# Lowest-energy products of mixtures of solids, 0 K

ZrI4 + MgI2: no products of lower energy found

Sc2S3 + U → 2 ScS + US
Formation energies (eV): Sc2S3 -11.07; U 0.00; ScS -4.17; US -3.56.
ΔE = 2×(-4.17) + 1×(-3.56) − 1×(-11.07) − 1×(0.00) = -0.83 ± 0.5 eV

3 Ag2O + 2 Sc → 6 Ag + Sc2O3
Formation energies (eV): Ag2O -0.361; Sc 0.000; Ag 0.000; Sc2O3 -19.925.
ΔE = 6×(0.000) + 1×(-19.925) − 3×(-0.361) − 2×(0.000) ≈ -18.84 ± 0.2 eV

* * *

# Polymorphs of Zr6CI14O10 (±7 meV/atom)

A) P1, 987.9 Å³ per formula unit, energy above the lowest 0 meV/atom; a = 10.236 Å, b = 10.677 Å, c = 10.720 Å, α = 67.3 °, β = 69.6 °, γ = 71.1 °
   Zr: 1 to 3 O at 1.74–2.10 Å, 2 to 6 I at 2.71–3.79 Å, 0 to 1 C at 2.21–2.26 Å
   C: 2 I at 2.12–2.18 Å, 2 Zr at 2.21–2.26 Å
   I: 0 to 3 Zr at 2.71–3.79 Å, 0 to 1 C at 2.12–2.18 Å, 0 to 2 I at 2.88–2.90 Å
   O: 0 to 2 Zr at 1.74–2.10 Å, 0 to 1 O at 1.21 Å

B) P1, 967.5 Å³ per formula unit, energy above the lowest 193 meV/atom; a = 10.370 Å, b = 10.603 Å, c = 10.888 Å, α = 101.2 °, β = 117.4 °, γ = 103.6 °
   Zr: 1 O at 1.73–1.89 Å, 0 to 1 C at 2.31–2.91 Å, 4 I at 2.87–2.97 Å
   C: 3 Zr at 2.31–2.91 Å
   I: 0 to 2 Zr at 2.87–2.97 Å, 0 to 1 O at 2.01 Å
   O: 0 to 1 Zr at 1.73–1.89 Å, 0 to 1 I at 2.01 Å, 0 to 1 O at 1.21 Å

* * *

# Lowest-energy products of mixtures of solids, 0 K

3 ZrI4 + 4 Tb = 3 Zr + 4 TbI3   -824 ± 40 kJ/mol
BaBr2 + LaBr3: no products of lower energy found
La2Te3 + BaTe: no products of lower energy found